# Crystal structures (calculated, ±0.05 eV/atom)

### MoPd3
Space group R-3m (No. 166), 12 atoms in the conventional cell
Cell: a = 2.751 Å, c = 26.838 Å
Mo ×3; neighbours 6 Pd at 2.71 Å, 6 Mo at 2.75 Å
Pd ×6; neighbours 3 Mo at 2.71 Å, 9 Pd at 2.75–2.78 Å
Pd ×3; neighbours 12 Pd at 2.75–2.78 Å
Volume 58.6 Å³ per formula unit, formation energy -0.060 eV/atom

### Mo2Rh2Pd
Space group P3m1 (No. 156), 10 atoms in the conventional cell
Cell: a = 2.742 Å, c = 22.292 Å
Mo ×1; neighbours 6 Rh at 2.63–2.74 Å, 6 Mo at 2.74 Å
Mo ×1; neighbours 6 Rh at 2.71 Å, 6 Mo at 2.74 Å
Mo ×1; neighbours 3 Rh at 2.71 Å, 9 Mo at 2.74–2.90 Å
Mo ×1; neighbours 3 Pd at 2.70 Å, 9 Mo at 2.74–2.90 Å
Pd ×1; neighbours 3 Mo at 2.70 Å, 6 Pd at 2.74 Å, 3 Rh at 2.75 Å
Pd ×1; neighbours 6 Rh at 2.73–2.76 Å, 6 Pd at 2.74 Å
Rh ×1; neighbours 6 Pd at 2.73–2.75 Å, 6 Rh at 2.74 Å
Rh ×1; neighbours 3 Mo at 2.63 Å, 6 Rh at 2.74 Å, 3 Pd at 2.76 Å
Rh ×1; neighbours 6 Mo at 2.71–2.74 Å, 6 Rh at 2.74 Å
Rh ×1; neighbours 6 Mo at 2.71 Å, 6 Rh at 2.74 Å
Volume 72.6 Å³ per formula unit, formation energy 0.000 eV/atom

### MoRu2Pd
Space group P-6m2 (No. 187), 4 atoms in the conventional cell
Cell: a = 2.741 Å, c = 8.763 Å
Mo ×1; neighbours 6 Ru at 2.66 Å, 6 Mo at 2.74 Å
Pd ×1; neighbours 6 Pd at 2.74 Å, 6 Ru at 2.74 Å
Ru ×2; neighbours 3 Mo at 2.66 Å, 6 Ru at 2.74 Å, 3 Pd at 2.74 Å
Volume 57.0 Å³ per formula unit, formation energy 0.090 eV/atom

### Zr2MoPd
Space group Imm2 (No. 44), 8 atoms in the conventional cell
Cell: a = 3.448 Å, b = 4.510 Å, c = 9.422 Å
Zr ×2; neighbours 4 Pd at 2.84 Å, 4 Mo at 2.85–3.33 Å, 6 Zr at 3.04–3.45 Å
Zr ×2; neighbours 4 Mo at 2.84 Å, 4 Pd at 2.92–3.26 Å, 6 Zr at 3.04–3.45 Å
Mo ×2; neighbours 8 Zr at 2.84–3.33 Å, 4 Pd at 2.87–3.30 Å, 2 Mo at 3.45 Å
Pd ×2; neighbours 8 Zr at 2.84–3.26 Å, 4 Mo at 2.87–3.30 Å, 2 Pd at 3.45 Å
Volume 73.3 Å³ per formula unit, formation energy -0.180 eV/atom

### PrMo3
Space group P6_3/mmc (No. 194), 8 atoms in the conventional cell
Cell: a = 6.655 Å, c = 4.368 Å
Pr ×2; neighbours 12 Mo at 3.17–3.35 Å, 8 Pr at 4.37–4.42 Å
Mo ×6; neighbours 8 Mo at 2.68–3.78 Å, 4 Pr at 3.17–3.35 Å
Volume 83.8 Å³ per formula unit, formation energy 0.621 eV/atom

### Pr5Mo36Se48
Space group P-1 (No. 2), 178 atoms in the conventional cell
Cell: a = 6.719 Å, b = 9.611 Å, c = 56.286 Å, α = 90.10 °, β = 90.09 °, γ = 91.90 °
Pr: neighbours 8 Se at 2.87–3.10 Å
Mo: neighbours 5 Se at 2.50–2.73 Å, 4 Mo at 2.62–2.76 Å
Se: neighbours 3 to 4 Mo at 2.50–2.73 Å, 0 to 1 Pr at 2.87–3.10 Å
Volume 1816.5 Å³ per formula unit, formation energy -0.807 eV/atom

### PrMo6Se8
Space group R-3 (No. 148), 45 atoms in the conventional cell
Cell: a = 9.384 Å, c = 11.943 Å
Pr ×3; neighbours 8 Se at 2.88–3.08 Å
Mo ×18; neighbours 5 Se at 2.51–2.72 Å, 4 Mo at 2.67–2.71 Å
Se ×6; neighbours 3 Mo at 2.51 Å, 1 Pr at 2.88 Å
Se ×18; neighbours 4 Mo at 2.56–2.72 Å, 1 Pr at 3.08 Å
Volume 303.6 Å³ per formula unit, formation energy -0.855 eV/atom

### Mo3Pt
Space group Pm-3m (No. 221), 4 atoms in the conventional cell
Cell: a = 3.935 Å
Mo ×3; neighbours 8 Mo at 2.78 Å, 4 Pt at 2.78 Å
Pt ×1; neighbours 12 Mo at 2.78 Å
Volume 60.9 Å³ per formula unit, formation energy -0.083 eV/atom